RBF4 (Pnma), R = K, Rb and Cs (calculated, ±0.7 kcal/mol per atom)

- KBF4: a 8.522 Å, b 5.358 Å, c 6.920 Å, R–F distance 2.69 Å, energy of formation -454 kcal/mol
- RbBF4: a 8.986 Å, b 5.485 Å, c 7.186 Å, R–F distance 2.87 Å, energy of formation -455 kcal/mol
- CsBF4: a 9.615 Å, b 5.676 Å, c 7.555 Å, R–F distance 3.04 Å, energy of formation -456 kcal/mol

---

MBiO3 (R-3), M = La, Ho, Er, Tm and Lu (±3 kJ/mol per atom)

compound,a (Å),c (Å),volume per formula unit (Å³),formation energy (kJ/mol)
LaBiO3,6.318,14.873,85.7,-1164
HoBiO3,6.012,14.529,75.8,-1205
ErBiO3,5.990,14.531,75.3,-1210
TmBiO3,5.967,14.521,74.6,-1209
LuBiO3,5.928,14.480,73.4,-1205

---

ABr (Fm-3m), A = Na, K and Rb (±0.03 eV/atom)

| compound | a (Å) | A–Br distance (Å) | formation energy from the elements (eV/atom) |
| --- | --- | --- | --- |
| NaBr | 5.906 | 2.95 | -1.840 |
| KBr | 6.528 | 3.26 | -2.005 |
| RbBr | 6.820 | 3.41 | -2.014 |

---

QAg (Pm-3m), Q = Tb, Ho, Er and Tm (±5 kJ/mol per atom)

| compound | a (Å) | Q–Ag distance (Å) | formation energy from the elements (kJ/mol) |
| --- | --- | --- | --- |
| TbAg | 3.610 | 3.13 | −52 |
| HoAg | 3.576 | 3.10 | −57 |
| ErAg | 3.562 | 3.09 | −58 |
| TmAg | 3.554 | 3.08 | −59 |